# Crystal structures (calculated, ±3 kJ/mol per atom)

TiNb4S8
Space group P6_3/mmc (No. 194), 26 atoms in the conventional cell
Cell: a = 6.616 Å, c = 12.175 Å
Ti ×2 at 0.0000 0.0000 0.0000; neighbours 6 S at 2.43 Å
Nb ×2 at 0.0000 0.0000 0.7500; neighbours 6 S at 2.49 Å
Nb ×6 at 0.4945 0.9891 0.7500; neighbours 6 S at 2.44–2.49 Å
S ×4 at 0.6667 0.3333 0.3816; neighbours 3 Nb at 2.44 Å
S ×12 at 0.8317 0.6635 0.8791; neighbours 1 Ti at 2.43 Å, 3 Nb at 2.49 Å
Volume 230.7 Å³ per formula unit, formation energy −1760 kJ/mol
Same arrangement of atoms: NiNb4S8, MnNb4Se8, CoNb4S8, CrTa4Se8

Tl4Nb2S11
Space group P-1 (No. 2), 34 atoms in the conventional cell
Cell: a = 7.717 Å, b = 8.810 Å, c = 13.125 Å, α = 72.88 °, β = 88.59 °, γ = 85.75 °
Nb ×2 at 0.8829 0.6326 0.6962; neighbours 7 S at 2.30–2.74 Å
Nb ×2 at 0.6629 0.8902 0.8120; neighbours 7 S at 2.27–2.77 Å
Tl ×2 at 0.7504 0.5874 0.4169; neighbours 8 S at 2.93–3.62 Å
Tl ×2 at 0.4956 0.7198 0.1179; neighbours 9 S at 3.05–3.50 Å
Tl ×2 at 0.7805 0.0294 0.4313; neighbours 6 S at 2.97–3.25 Å
Tl ×2 at 0.9371 0.2384 0.0256; neighbours 8 S at 2.97–3.44 Å
S ×2 at 0.9817 0.2966 0.4670; neighbours 1 Nb at 2.30 Å, 4 Tl at 2.93–3.24 Å
S ×2 at 0.3931 0.1992 0.3689; neighbours 1 S at 2.07 Å, 2 Nb at 2.52–2.77 Å, 2 Tl at 3.14–3.25 Å
S ×2 at 0.9592 0.3462 0.7577; neighbours 1 S at 2.09 Å, 1 Nb at 2.44 Å, 2 Tl at 3.13–3.36 Å
S ×2 at 0.8827 0.5150 0.1851; neighbours 1 S at 2.09 Å, 1 Nb at 2.45 Å, 3 Tl at 3.32–3.41 Å
S ×2 at 0.6033 0.5588 0.6521; neighbours 1 S at 2.07 Å, 1 Nb at 2.43 Å, 3 Tl at 3.21–3.39 Å
S ×2 at 0.6293 0.1417 0.6691; neighbours 1 S at 2.09 Å, 1 Nb at 2.45 Å, 2 Tl at 3.45–3.62 Å
S ×2 at 0.2721 0.0396 0.0409; neighbours 1 Nb at 2.27 Å, 4 Tl at 2.99–3.36 Å
S ×2 at 0.4702 0.6773 0.8847; neighbours 1 S at 2.07 Å, 1 Nb at 2.44 Å, 3 Tl at 3.20–3.50 Å
S ×2 at 0.2700 0.4020 0.1085; neighbours 1 S at 2.07 Å, 2 Nb at 2.50–2.74 Å, 3 Tl at 3.39–3.44 Å
S ×2 at 0.0338 0.1287 0.2542; neighbours 2 Nb at 2.49–2.51 Å, 2 Tl at 2.97 Å
S ×2 at 0.4006 0.0677 0.7513; neighbours 1 S at 2.09 Å, 1 Nb at 2.46 Å, 3 Tl at 3.05–3.33 Å
Volume 425.2 Å³ per formula unit, formation energy −959 kJ/mol

TlNb6S8
Space group P-6 (No. 174), 15 atoms in the conventional cell
Cell: a = 9.619 Å, c = 3.352 Å
Nb ×3 at 0.0391 0.2218 0.0000; neighbours 6 S at 2.46–2.62 Å, 2 Nb at 2.84 Å
Nb ×3 at 0.2907 0.4450 0.5000; neighbours 6 S at 2.45–2.64 Å, 2 Nb at 2.84 Å
Tl ×1 at 0.6667 0.3333 0.0000; neighbours 9 S at 3.10–3.48 Å
S ×3 at 0.3192 0.2746 0.0000; neighbours 4 Nb at 2.45–2.62 Å, 1 Tl at 3.10 Å
S ×3 at 0.0095 0.3925 0.5000; neighbours 4 Nb at 2.46–2.64 Å, 2 Tl at 3.48 Å
S ×1 at 0.3333 0.6667 0.0000; neighbours 6 Nb at 2.58 Å
S ×1 at 0.0000 0.0000 0.5000; neighbours 6 Nb at 2.59 Å
Volume 268.6 Å³ per formula unit, formation energy −1777 kJ/mol

# Crystal structures (±0.05 eV/atom)

Nb12Sn3Sb
Space group Pmmm (No. 47), 16 atoms in the conventional cell
Cell: a = 5.265 Å, b = 5.268 Å, c = 10.539 Å
Nb ×2 at 0.5000 0.5000 0.8759; neighbours 10 Nb at 2.62–3.22 Å, 2 Sb at 2.94 Å, 2 Sn at 2.95 Å
Nb ×2 at 0.5000 0.5000 0.3759; neighbours 10 Nb at 2.62–3.23 Å, 4 Sn at 2.94 Å
Nb ×2 at 0.0000 0.2492 0.5000; neighbours 10 Nb at 2.63–3.24 Å, 4 Sn at 2.94 Å
Nb ×2 at 0.0000 0.2484 0.0000; neighbours 10 Nb at 2.62–3.22 Å, 2 Sb at 2.94 Å, 2 Sn at 2.95 Å
Nb ×4 at 0.2516 0.0000 0.7511; neighbours 10 Nb at 2.62–3.24 Å, 1 Sb at 2.93 Å, 3 Sn at 2.95 Å
Sn ×2 at 0.0000 0.5000 0.7501; neighbours 12 Nb at 2.95 Å
Sn ×1 at 0.5000 0.0000 0.5000; neighbours 12 Nb at 2.94 Å
Sb ×1 at 0.5000 0.0000 0.0000; neighbours 12 Nb at 2.93 Å
Volume 292.3 Å³ per formula unit, formation energy -0.298 eV/atom

NbTc2Sb
Space group Imm2 (No. 44), 8 atoms in the conventional cell
Cell: a = 3.314 Å, b = 4.299 Å, c = 9.086 Å
Nb ×2 at 0.5000 0.5000 0.2474; neighbours 8 Tc at 2.71–3.16 Å, 4 Sb at 2.86–3.09 Å, 2 Nb at 3.31 Å
Tc ×2 at 0.0000 0.0000 0.2470; neighbours 4 Nb at 2.71 Å, 4 Sb at 2.76–3.17 Å, 6 Tc at 2.85–3.31 Å
Tc ×2 at 0.5000 0.0000 0.5018; neighbours 4 Sb at 2.71 Å, 4 Nb at 2.78–3.16 Å, 6 Tc at 2.85–3.31 Å
Sb ×2 at 0.0000 0.5000 0.5037; neighbours 8 Tc at 2.71–3.17 Å, 4 Nb at 2.86–3.09 Å, 2 Sb at 3.31 Å
Volume 64.7 Å³ per formula unit, formation energy -0.117 eV/atom